# Crystal structures (computed, ±0.03 eV/atom)

Ca2BiTaO6
Space group P2_1 (No. 4), 20 atoms in the conventional cell
Cell: a = 5.586 Å, b = 8.574 Å, c = 5.815 Å, β = 90.66 °
Ca ×2; neighbours 6 O at 2.26–2.53 Å
Ca ×2; neighbours 6 O at 2.29–2.56 Å
Ta ×2; neighbours 6 O at 1.86–2.72 Å
Bi ×2; neighbours 6 O at 2.11–2.57 Å
O ×2; neighbours 1 Ta at 1.90 Å, 2 Ca at 2.28–2.40 Å, 1 Bi at 2.57 Å
O ×2; neighbours 1 Ta at 1.90 Å, 2 Ca at 2.42–2.56 Å, 1 Bi at 2.52 Å
O ×2; neighbours 1 Ta at 2.06 Å, 1 Bi at 2.24 Å, 2 Ca at 2.43–2.53 Å
O ×2; neighbours 2 Ta at 1.86–2.72 Å, 2 Ca at 2.33–2.50 Å
O ×2; neighbours 1 Ta at 2.06 Å, 1 Bi at 2.27 Å, 2 Ca at 2.29–2.42 Å
O ×2; neighbours 2 Bi at 2.11–2.47 Å, 2 Ca at 2.26–2.32 Å
Volume 139.3 Å³ per formula unit, formation energy -2.737 eV/atom

CaBi2Ta2O9
Space group C2 (No. 5), 28 atoms in the conventional cell
Cell: a = 25.004 Å, b = 3.934 Å, c = 3.886 Å, β = 97.54 °
Ca ×2; neighbours 12 O at 2.51–2.96 Å
Ta ×4; neighbours 6 O at 1.89–2.06 Å
Bi ×4; neighbours 6 O at 2.13–2.86 Å
O ×4; neighbours 2 Ta at 1.94–1.98 Å, 2 Ca at 2.51–2.86 Å
O ×4; neighbours 1 Ta at 1.89 Å, 2 Bi at 2.32–2.86 Å
O ×4; neighbours 4 Bi at 2.13–2.56 Å
O ×4; neighbours 2 Ta at 1.90–2.06 Å, 2 Ca at 2.66 Å
O ×2; neighbours 2 Ta at 2.05 Å, 4 Ca at 2.58–2.96 Å
Volume 189.5 Å³ per formula unit, formation energy -2.531 eV/atom

CaBiTiO5
Space group P2_1/c (No. 14), 64 atoms in the conventional cell
Cell: a = 10.805 Å, b = 5.540 Å, c = 15.790 Å, β = 99.91 °
Ca ×4; neighbours 7 O at 2.28–2.58 Å
Ca ×4; neighbours 6 O at 2.24–2.54 Å
Ti ×4; neighbours 5 O at 1.81–2.11 Å
Ti ×4; neighbours 5 O at 1.75–2.09 Å
Bi ×4; neighbours 5 O at 1.97–2.09 Å
Bi ×4; neighbours 6 O at 2.14–2.70 Å
O ×4; neighbours 1 Ti at 2.04 Å, 2 Bi at 2.05–2.35 Å
O ×4; neighbours 1 Ti at 1.76 Å, 2 Ca at 2.27 Å
O ×4; neighbours 2 Ti at 1.85–2.11 Å, 2 Ca at 2.40–2.42 Å
O ×4; neighbours 2 Bi at 2.08–2.14 Å, 2 Ca at 2.34–2.58 Å
O ×4; neighbours 2 Bi at 2.07–2.25 Å, 2 Ca at 2.40–2.54 Å
O ×4; neighbours 1 Ti at 2.00 Å, 2 Bi at 2.09–2.24 Å
O ×4; neighbours 1 Ti at 1.75 Å, 2 Ca at 2.24–2.28 Å
O ×4; neighbours 1 Bi at 1.97 Å, 1 Ti at 2.04 Å
O ×4; neighbours 2 Ti at 1.81–2.09 Å, 2 Ca at 2.36–2.42 Å
O ×4; neighbours 1 Ti at 1.81 Å, 1 Ca at 2.40 Å, 2 Bi at 2.54–2.70 Å
Volume 116.4 Å³ per formula unit, formation energy -2.415 eV/atom

CaBi2TiO6
Space group P1 (No. 1), 10 atoms in the conventional cell
Cell: a = 5.671 Å, b = 5.747 Å, c = 6.044 Å, α = 61.63 °, β = 88.84 °, γ = 61.80 °
Ca ×1; neighbours 6 O at 2.24–2.61 Å
Ti ×1; neighbours 6 O at 1.77–2.22 Å
Bi ×1; neighbours 6 O at 2.16–2.82 Å
Bi ×1; neighbours 6 O at 2.13–2.92 Å
O ×1; neighbours 2 Bi at 2.13–2.34 Å, 1 Ti at 2.21 Å, 1 Ca at 2.24 Å
O ×1; neighbours 1 Ti at 1.89 Å, 2 Bi at 2.30–2.49 Å, 1 Ca at 2.61 Å
O ×1; neighbours 1 Ti at 1.94 Å, 2 Bi at 2.16–2.92 Å, 1 Ca at 2.27 Å
O ×1; neighbours 1 Ti at 2.00 Å, 2 Bi at 2.24–2.44 Å, 1 Ca at 2.29 Å
O ×1; neighbours 2 Bi at 2.14–2.38 Å, 1 Ti at 2.22 Å, 1 Ca at 2.29 Å
O ×1; neighbours 1 Ti at 1.77 Å, 1 Ca at 2.30 Å, 2 Bi at 2.77–2.82 Å
Volume 147.4 Å³ per formula unit, formation energy -2.226 eV/atom

Ca2Bi4Ti5O18
Space group Aea2 (No. 41), 116 atoms in the conventional cell
Cell: a = 5.410 Å, b = 47.849 Å, c = 5.438 Å
Ca ×8; neighbours 11 O at 2.34–3.11 Å
Ti ×8; neighbours 6 O at 1.76–2.33 Å
Ti ×4; neighbours 6 O at 1.85–2.05 Å
Ti ×8; neighbours 6 O at 1.83–2.09 Å
Bi ×8; neighbours 6 O at 2.18–2.54 Å
Bi ×8; neighbours 6 O at 2.25–2.54 Å
O ×8; neighbours 2 Ti at 1.93–1.95 Å, 4 Ca at 2.34–3.11 Å
O ×8; neighbours 2 Ti at 1.85–2.05 Å, 4 Ca at 2.38–3.05 Å
O ×8; neighbours 2 Ti at 1.83–2.09 Å, 2 Ca at 2.39–2.51 Å
O ×8; neighbours 2 Ti at 1.86–2.08 Å, 1 Bi at 2.39 Å, 1 Ca at 2.57 Å
O ×8; neighbours 1 Ti at 1.76 Å, 2 Bi at 2.53–2.54 Å
O ×8; neighbours 2 Ti at 1.94–2.05 Å, 2 Bi at 2.31–2.54 Å
O ×8; neighbours 4 Bi at 2.18–2.48 Å
O ×8; neighbours 2 Ti at 1.99–2.33 Å, 2 Bi at 2.25–2.42 Å
O ×8; neighbours 2 Ti at 1.90–2.01 Å, 1 Bi at 2.31 Å
Volume 351.9 Å³ per formula unit, formation energy -2.643 eV/atom

Ca2BiVO6
Space group P1 (No. 1), 10 atoms in the conventional cell
Cell: a = 5.664 Å, b = 5.676 Å, c = 5.822 Å, α = 89.60 °, β = 61.24 °, γ = 69.59 °
Ca ×1; neighbours 6 O at 2.28–2.45 Å
Ca ×1; neighbours 6 O at 2.31–2.45 Å
V ×1; neighbours 5 O at 1.68–2.07 Å
Bi ×1; neighbours 5 O at 2.01–2.84 Å
O ×1; neighbours 1 V at 1.76 Å, 2 Ca at 2.32–2.35 Å, 1 Bi at 2.79 Å
O ×1; neighbours 1 V at 2.07 Å, 1 Bi at 2.15 Å, 2 Ca at 2.31–2.35 Å
O ×1; neighbours 1 Bi at 2.01 Å, 2 Ca at 2.28–2.32 Å
O ×1; neighbours 1 V at 1.68 Å, 2 Ca at 2.36–2.39 Å
O ×1; neighbours 1 V at 1.73 Å, 2 Ca at 2.38–2.45 Å, 1 Bi at 2.84 Å
O ×1; neighbours 1 V at 2.01 Å, 1 Bi at 2.14 Å, 2 Ca at 2.33–2.45 Å
Volume 150.8 Å³ per formula unit, formation energy -2.476 eV/atom

CaBiVO5
Space group Pbca (No. 61), 64 atoms in the conventional cell
Cell: a = 5.405 Å, b = 15.514 Å, c = 11.172 Å
Ca ×8; neighbours 7 O at 2.36–2.49 Å
V ×8; neighbours 4 O at 1.68–1.76 Å
Bi ×8; neighbours 5 O at 2.10–2.47 Å
O ×8; neighbours 1 V at 1.76 Å, 2 Bi at 2.28–2.47 Å
O ×8; neighbours 1 V at 1.70 Å, 2 Ca at 2.39 Å
O ×8; neighbours 2 Bi at 2.10–2.15 Å, 2 Ca at 2.36–2.49 Å
O ×8; neighbours 1 V at 1.68 Å, 2 Ca at 2.39–2.43 Å
O ×8; neighbours 1 V at 1.73 Å, 1 Bi at 2.34 Å, 1 Ca at 2.41 Å
Volume 117.1 Å³ per formula unit, formation energy -2.426 eV/atom

Ca2BiVO6
Space group Cmc2_1 (No. 36), 40 atoms in the conventional cell
Cell: a = 8.848 Å, b = 11.913 Å, c = 5.524 Å
Ca ×8; neighbours 7 O at 2.30–2.76 Å
V ×4; neighbours 4 O at 1.71 Å
Bi ×4; neighbours 4 O at 2.19–2.21 Å
O ×8; neighbours 2 Bi at 2.19–2.21 Å, 2 Ca at 2.30–2.33 Å
O ×4; neighbours 1 V at 1.72 Å, 2 Ca at 2.35 Å
O ×8; neighbours 1 V at 1.71 Å, 2 Ca at 2.36–2.51 Å
O ×4; neighbours 1 V at 1.72 Å, 4 Ca at 2.56–2.76 Å
Volume 145.6 Å³ per formula unit, formation energy -2.644 eV/atom


# Crystal structures (±0.03 eV per atom)

CaBiVO5
Space group P2_1/c (No. 14), 32 atoms in the conventional cell
Cell: a = 5.665 Å, b = 11.822 Å, c = 8.086 Å, β = 109.80 °
Ca ×4 at 0.5488 0.9083 0.6890; neighbours 6 O at 2.30–2.41 Å
V ×4 at 0.1736 0.6440 0.4793; neighbours 4 O at 1.68–1.77 Å
Bi ×4 at 0.0449 0.0893 0.6727; neighbours 6 O at 2.10–2.92 Å
O ×4 at 0.7539 0.0741 0.8228; neighbours 1 V at 1.72 Å, 1 Ca at 2.35 Å, 1 Bi at 2.36 Å
O ×4 at 0.2439 0.9423 0.8229; neighbours 1 V at 1.77 Å, 1 Bi at 2.20 Å, 1 Ca at 2.36 Å
O ×4 at 0.1322 0.1775 0.0890; neighbours 1 V at 1.68 Å, 1 Ca at 2.31 Å, 1 Bi at 2.92 Å
O ×4 at 0.7738 0.5216 0.0135; neighbours 2 Bi at 2.10–2.24 Å, 2 Ca at 2.36–2.41 Å
O ×4 at 0.6733 0.2691 0.9993; neighbours 1 V at 1.69 Å, 1 Ca at 2.30 Å, 1 Bi at 2.68 Å
Volume 127.4 Å³ per formula unit, formation energy -19.13 eV per formula unit

CaBiVO6
Space group P2_1 (No. 4), 18 atoms in the conventional cell
Cell: a = 7.004 Å, b = 5.262 Å, c = 7.342 Å, β = 103.53 °
Ca ×2 at 0.7421 0.7429 0.4441; neighbours 7 O at 2.25–2.71 Å
V ×2 at 0.2221 0.7109 0.2804; neighbours 4 O at 1.67–1.80 Å
Bi ×2 at 0.4022 0.2304 0.0666; neighbours 6 O at 2.06–2.17 Å
O ×2 at 0.3490 0.9677 0.8452; neighbours 2 Bi at 2.10–2.12 Å, 1 Ca at 2.53 Å
O ×2 at 0.2373 0.0495 0.2477; neighbours 1 V at 1.80 Å, 1 Bi at 2.17 Å, 1 Ca at 2.45 Å
O ×2 at 0.1966 0.5160 0.0820; neighbours 1 V at 1.76 Å, 1 Bi at 2.10 Å
O ×2 at 0.4026 0.4481 0.8216; neighbours 2 Bi at 2.06–2.13 Å, 1 Ca at 2.25 Å
O ×2 at 0.0440 0.6450 0.3894; neighbours 1 V at 1.67 Å, 2 Ca at 2.30–2.71 Å
O ×2 at 0.5804 0.0959 0.5700; neighbours 1 V at 1.67 Å, 2 Ca at 2.37–2.47 Å
Volume 131.5 Å³ per formula unit, formation energy -17.44 eV per formula unit

CaBiWO5
Space group P2_1/c (No. 14), 32 atoms in the conventional cell
Cell: a = 5.881 Å, b = 13.436 Å, c = 8.084 Å, β = 113.03 °
Ca ×4 at 0.8934 0.0790 0.3074; neighbours 6 O at 2.28–2.40 Å
Bi ×4 at 0.4408 0.9094 0.3436; neighbours 3 O at 2.15–2.70 Å
W ×4 at 0.2188 0.3429 0.4959; neighbours 4 O at 1.77–1.80 Å
O ×4 at 0.7755 0.9141 0.1907; neighbours 1 W at 1.80 Å, 1 Ca at 2.40 Å, 1 Bi at 2.70 Å
O ×4 at 0.9954 0.1049 0.0656; neighbours 1 W at 1.77 Å, 1 Ca at 2.28 Å
O ×4 at 0.4845 0.8420 0.8261; neighbours 1 W at 1.78 Å, 1 Ca at 2.31 Å
O ×4 at 0.7388 0.4960 0.0089; neighbours 2 Bi at 2.15–2.21 Å, 2 Ca at 2.37 Å
O ×4 at 0.8683 0.7182 0.0720; neighbours 1 W at 1.77 Å, 1 Ca at 2.31 Å
Volume 147.0 Å³ per formula unit, formation energy -17.41 eV per formula unit

Ca2BiWO6
Space group Fm-3m (No. 225), 40 atoms in the conventional cell
Cell: a = 8.371 Å
Ca ×8 at 0.7500 0.7500 0.7500; neighbours 12 O at 2.96 Å
Bi ×4 at 0.5000 0.0000 0.0000; neighbours 6 O at 2.24 Å
W ×4 at 0.5000 0.0000 0.5000; neighbours 6 O at 1.94 Å
O ×24 at 0.7681 0.0000 0.0000; neighbours 1 W at 1.94 Å, 1 Bi at 2.24 Å, 4 Ca at 2.96 Å
Volume 146.6 Å³ per formula unit, formation energy -20.73 eV per formula unit
Same arrangement of atoms: Ba2TiUO6, K2NaYI6, K2NaPrBr6, Cs2NaBiI6

CaBiWO5
Space group Pbca (No. 61), 64 atoms in the conventional cell
Cell: a = 5.713 Å, b = 15.003 Å, c = 10.951 Å
Ca ×8 at 0.5017 0.9174 0.8583; neighbours 7 O at 2.29–2.55 Å
Bi ×8 at 0.9354 0.7712 0.3395; neighbours 5 O at 2.10–2.66 Å
W ×8 at 0.0619 0.0619 0.9210; neighbours 5 O at 1.79–2.14 Å, 1 W at 2.64 Å
O ×8 at 0.9249 0.1548 0.8153; neighbours 1 W at 1.97 Å, 2 Bi at 2.18–2.35 Å
O ×8 at 0.2551 0.5331 0.5269; neighbours 2 W at 1.95–2.14 Å, 2 Ca at 2.44–2.55 Å
O ×8 at 0.2362 0.6869 0.2727; neighbours 2 Bi at 2.10–2.26 Å, 2 Ca at 2.37–2.51 Å
O ×8 at 0.6720 0.9995 0.7058; neighbours 1 W at 1.79 Å, 2 Ca at 2.29–2.36 Å
O ×8 at 0.2176 0.3561 0.5118; neighbours 1 W at 1.81 Å, 1 Ca at 2.33 Å, 1 Bi at 2.66 Å
Volume 117.3 Å³ per formula unit, formation energy -17.64 eV per formula unit

Ca2YBiO6
Space group Pn-3 (No. 201), 40 atoms in the conventional cell, origin choice 2
Cell: a = 8.234 Å
Ca ×2 at 0.2500 0.2500 0.2500; neighbours 12 O at 2.90 Å
Ca ×6 at 0.7500 0.7500 0.2500; neighbours 8 O at 2.32–3.04 Å
Y ×4 at 0.0000 0.0000 0.0000; neighbours 6 O at 2.22 Å
Bi ×4 at 0.5000 0.5000 0.5000; neighbours 6 O at 2.07 Å
O ×24 at 0.9557 0.0571 0.2591; neighbours 1 Bi at 2.07 Å, 1 Y at 2.22 Å, 3 Ca at 2.32–3.04 Å
Volume 139.6 Å³ per formula unit, formation energy -26.59 eV per formula unit
Same arrangement of atoms: LaEu2SbO6, Sr2NdNbO6, Sr2SmNbO6, Sr2DyBiO6

CaY4Bi4O12
Space group Pm (No. 6), 21 atoms in the conventional cell
Cell: a = 6.269 Å, b = 7.618 Å, c = 6.733 Å, β = 97.55 °
Ca ×1 at 0.6209 0.5000 0.2090; neighbours 6 O at 2.34–2.68 Å
Y ×1 at 0.8992 0.0000 0.9476; neighbours 8 O at 2.29–2.69 Å
Y ×1 at 0.5150 0.5000 0.6296; neighbours 6 O at 2.13–2.61 Å
Y ×1 at 0.5018 0.0000 0.4962; neighbours 6 O at 2.13–2.50 Å
Y ×1 at 0.0195 0.5000 0.8818; neighbours 6 O at 2.20–2.40 Å
Bi ×2 at 0.4182 0.1852 0.9924; neighbours 4 O at 2.13–2.84 Å, 1 Bi at 2.82 Å
Bi ×2 at 0.0238 0.2300 0.4021; neighbours 6 O at 2.10–2.77 Å
O ×2 at 0.3684 0.3042 0.4128; neighbours 2 Y at 2.20–2.50 Å, 1 Bi at 2.23 Å, 1 Ca at 2.68 Å
O ×2 at 0.1107 0.2020 0.8155; neighbours 2 Bi at 2.13–2.77 Å, 2 Y at 2.29–2.40 Å
O ×2 at 0.8931 0.6803 0.1168; neighbours 1 Bi at 2.10 Å, 2 Y at 2.31–2.69 Å, 1 Ca at 2.34 Å
O ×2 at 0.6324 0.8135 0.7556; neighbours 1 Bi at 2.22 Å, 3 Y at 2.32–2.61 Å
O ×1 at 0.3718 0.5000 0.8994; neighbours 2 Y at 2.13–2.20 Å, 1 Ca at 2.44 Å, 2 Bi at 2.49 Å
O ×1 at 0.1734 0.0000 0.2511; neighbours 4 Bi at 2.29–2.84 Å, 2 Y at 2.46–2.49 Å
O ×1 at 0.8477 0.5000 0.5522; neighbours 2 Y at 2.22–2.34 Å, 1 Ca at 2.55 Å, 2 Bi at 2.60 Å
O ×1 at 0.7304 0.0000 0.2887; neighbours 2 Y at 2.13–2.65 Å, 2 Bi at 2.58 Å
Volume 318.8 Å³ per formula unit, formation energy -50.12 eV per formula unit

CaY4Bi4O12
Space group P1 (No. 1), 21 atoms in the conventional cell
Cell: a = 6.230 Å, b = 6.977 Å, c = 8.223 Å, α = 85.96 °, β = 88.41 °, γ = 87.64 °
Ca ×1 at 0.3392 0.4002 0.6843; neighbours 5 O at 2.29–2.49 Å
Y ×1 at 0.0274 0.8959 0.1707; neighbours 6 O at 2.18–2.37 Å
Y ×1 at 0.5592 0.7647 0.8388; neighbours 6 O at 2.19–2.36 Å
Y ×1 at 0.4665 0.5523 0.2071; neighbours 5 O at 2.13–2.30 Å
Y ×1 at 0.0565 0.9490 0.7034; neighbours 6 O at 2.20–2.71 Å
Bi ×1 at 0.6027 0.9314 0.4522; neighbours 4 O at 2.06–2.74 Å
Bi ×1 at 0.8867 0.3727 0.4401; neighbours 4 O at 2.15–2.67 Å
Bi ×1 at 0.9788 0.4319 0.0395; neighbours 2 O at 2.19–2.23 Å
Bi ×1 at 0.5064 0.1340 0.0310; neighbours 5 O at 2.08–2.89 Å
O ×1 at 0.3170 0.7368 0.6542; neighbours 2 Y at 2.19 Å, 1 Ca at 2.34 Å, 1 Bi at 2.74 Å
O ×1 at 0.9133 0.0592 0.4023; neighbours 2 Bi at 2.18–2.23 Å, 2 Y at 2.37–2.71 Å
O ×1 at 0.8714 0.8938 0.9370; neighbours 3 Y at 2.18–2.36 Å, 1 Bi at 2.89 Å
O ×1 at 0.5058 0.4693 0.9446; neighbours 2 Y at 2.21–2.28 Å, 1 Bi at 2.40 Å, 1 Ca at 2.49 Å
O ×1 at 0.5420 0.3681 0.4429; neighbours 1 Bi at 2.15 Å, 1 Y at 2.30 Å, 1 Ca at 2.34 Å
O ×1 at 0.7841 0.7791 0.6269; neighbours 1 Bi at 2.06 Å, 2 Y at 2.20–2.24 Å
O ×1 at 0.1928 0.1923 0.1267; neighbours 2 Bi at 2.12–2.19 Å, 1 Y at 2.35 Å
O ×1 at 0.3751 0.8412 0.0714; neighbours 1 Bi at 2.23 Å, 3 Y at 2.29–2.32 Å
O ×1 at 0.4219 0.0841 0.7956; neighbours 1 Bi at 2.08 Å, 2 Y at 2.36–2.65 Å, 1 Ca at 2.37 Å
O ×1 at 0.1266 0.5904 0.2320; neighbours 2 Y at 2.13–2.22 Å, 2 Bi at 2.23–2.67 Å
O ×1 at 0.0121 0.2639 0.6710; neighbours 1 Bi at 2.15 Å, 1 Y at 2.20 Å, 1 Ca at 2.29 Å
O ×1 at 0.7125 0.7480 0.2783; neighbours 1 Bi at 2.07 Å, 2 Y at 2.21–2.37 Å
Volume 356.1 Å³ per formula unit, formation energy -51.53 eV per formula unit